# Polymorphs of ThF4 (computed, machine-learned potential, ±7 meV/atom)

a) C2/c, 69.0 Å³ per formula unit, energy above the lowest 65 meV/atom; a = 13.225 Å, b = 9.407 Å, c = 9.004 Å, β = 132.4 °
   Th: 10 F at 2.26–3.22 Å
   F: 2 to 3 Th at 2.26–3.22 Å
b) C2/c, 81.6 Å³ per formula unit, energy above the lowest 0 meV/atom; a = 13.003 Å, b = 10.984 Å, c = 8.508 Å, β = 126.3 °
   Th: 8 F at 2.28–2.36 Å
   F: 2 Th at 2.28–2.36 Å

# Polymorphs of ThGa2 (±1.9 kJ/mol)

1) I4_1/amd, 65.3 Å³ per formula unit, relative energy 0.0 kJ/mol; a = 4.227 Å, c = 14.618 Å; origin choice 2
   Th (0.000, 0.250, 0.875): 12 Ga at 3.23 Å, 8 Th at 4.22 Å
   Ga (0.500, 0.250, 0.208): 3 Ga at 2.43 Å, 6 Th at 3.23 Å
2) P6/mmm, 65.2 Å³ per formula unit, relative energy 1.7 kJ/mol; a = 4.231 Å, c = 4.208 Å
   Th (0.000, 0.000, 0.000): 12 Ga at 3.22 Å, 8 Th at 4.21–4.23 Å
   Ga (0.333, 0.667, 0.500): 3 Ga at 2.44 Å, 6 Th at 3.22 Å

# Polymorphs of ThHg3 (±7 meV/atom)

A) P6_3/mmc, 95.4 Å³ per formula unit, relative energy 0 meV/atom
   Th: 12 Hg at 3.17–3.36 Å, 8 Th at 4.58–4.88 Å
   Hg: 6 Hg at 3.06–3.21 Å, 4 Th at 3.17–3.36 Å

B) P-6m2, 100.5 Å³ per formula unit, relative energy 268 meV/atom
   Th: 6 Hg at 3.27 Å, 6 Th at 3.49 Å
   Hg: 6 Hg at 2.97 Å
   Hg: 3 Hg at 2.97 Å, 3 Th at 3.27 Å

# Polymorphs of ThIrSi (±1.9 kJ/mol)

a) I4_1md, 61.5 Å³ per formula unit, energy above the lowest 0.0 kJ/mol; a = 4.154 Å, c = 14.264 Å
   Th (0.500, 0.500, 0.829): 6 Ir at 3.09–3.21 Å, 6 Si at 3.14–3.21 Å, 8 Th at 4.13–4.15 Å
   Si (0.000, 0.000, 0.750): 3 Ir at 2.38–2.40 Å, 6 Th at 3.14–3.21 Å
   Ir (0.000, 0.000, 0.918): 3 Si at 2.38–2.40 Å, 6 Th at 3.09–3.21 Å

b) Imma, 61.7 Å³ per formula unit, energy above the lowest 56.0 kJ/mol; a = 4.012 Å, b = 4.128 Å, c = 14.896 Å
   Th (0.000, 0.250, 0.122): 6 Ir at 3.06–3.28 Å, 6 Si at 3.16–3.25 Å, 8 Th at 4.01–4.32 Å
   Si (0.500, 0.750, 0.209): 1 Ir at 2.33 Å, 2 Si at 2.34 Å, 6 Th at 3.16–3.25 Å
   Ir (0.500, 0.750, 0.053): 1 Si at 2.33 Å, 2 Ir at 2.59 Å, 6 Th at 3.06–3.28 Å